Crystal structures (calculated, ±0.05 eV/atom)

La2ZnTl
Space group Fm-3m (No. 225), 16 atoms in the conventional cell
Cell: a = 7.712 Å
La ×8; neighbours 4 Zn at 3.34 Å, 4 Tl at 3.34 Å, 6 La at 3.86 Å
Tl ×4; neighbours 8 La at 3.34 Å
Zn ×4; neighbours 8 La at 3.34 Å
Volume 114.7 Å³ per formula unit, formation energy -0.436 eV/atom
Same arrangement of atoms: BeFe2Si, Tm2RuGa, Rb2AuHg, Ca2AgBi

---

Na4Co12H4P8O37
Space group P-1 (No. 2), 65 atoms in the conventional cell
Cell: a = 7.794 Å, b = 9.810 Å, c = 10.103 Å, α = 80.21 °, β = 89.94 °, γ = 89.99 °
Na ×2; neighbours 7 O at 2.36–2.76 Å
Na ×2; neighbours 7 O at 2.36–2.75 Å
Co ×2; neighbours 6 O at 2.01–2.24 Å
Co ×2; neighbours 6 O at 2.02–2.25 Å
Co ×2; neighbours 4 O at 1.94–1.98 Å
Co ×2; neighbours 4 O at 1.94–1.98 Å
Co ×2; neighbours 5 O at 2.03–2.05 Å
Co ×2; neighbours 5 O at 2.03–2.05 Å
P ×2; neighbours 4 O at 1.52–1.55 Å
P ×2; neighbours 4 O at 1.52–1.55 Å
P ×2; neighbours 4 O at 1.52–1.56 Å
P ×2; neighbours 4 O at 1.52–1.56 Å
H ×2; neighbours 1 O at 0.97 Å
H ×2; neighbours 1 O at 0.96 Å
O ×2; neighbours 1 P at 1.53 Å, 2 Co at 2.05–2.15 Å
O ×2; neighbours 1 P at 1.53 Å, 2 Co at 2.05–2.14 Å
O ×2; neighbours 1 P at 1.52 Å, 1 Co at 1.94 Å, 1 Na at 2.36 Å
O ×2; neighbours 1 P at 1.52 Å, 1 Co at 1.94 Å, 1 Na at 2.36 Å
O ×2; neighbours 1 P at 1.53 Å, 1 Co at 2.04 Å, 2 Na at 2.54–2.75 Å
O ×2; neighbours 1 P at 1.53 Å, 1 Co at 2.04 Å, 2 Na at 2.54–2.76 Å
O ×2; neighbours 1 P at 1.52 Å, 1 Co at 2.04 Å, 1 Na at 2.49 Å
O ×2; neighbours 1 P at 1.52 Å, 1 Co at 2.03 Å, 1 Na at 2.50 Å
O ×2; neighbours 1 H at 0.97 Å, 3 Co at 2.01–2.06 Å
O ×2; neighbours 1 H at 0.96 Å, 3 Co at 2.02–2.06 Å
O ×2; neighbours 1 P at 1.55 Å, 2 Co at 1.98–2.24 Å
O ×2; neighbours 1 P at 1.55 Å, 2 Co at 1.98–2.25 Å
O ×2; neighbours 1 P at 1.56 Å, 2 Co at 1.98–2.03 Å
O ×2; neighbours 1 P at 1.56 Å, 2 Co at 1.98–2.03 Å
O ×2; neighbours 1 P at 1.55 Å, 2 Co at 2.04–2.10 Å, 1 Na at 2.49 Å
O ×2; neighbours 1 P at 1.55 Å, 2 Co at 2.04–2.11 Å, 1 Na at 2.49 Å
O ×2; neighbours 1 P at 1.54 Å, 1 Co at 1.94 Å, 2 Na at 2.37–2.54 Å
O ×2; neighbours 1 P at 1.54 Å, 1 Co at 1.94 Å, 2 Na at 2.37–2.55 Å
O ×1
Volume 761.1 Å³ per formula unit, formation energy -1.950 eV/atom

---

Li6MnCrC2P2O14
Space group Pm (No. 6), 26 atoms in the conventional cell
Cell: a = 4.896 Å, b = 6.380 Å, c = 8.569 Å, β = 96.10 °
Li ×1; neighbours 4 O at 1.81–2.08 Å
Li ×1; neighbours 4 O at 1.85–2.13 Å
Li ×2; neighbours 5 O at 2.04–2.25 Å
Li ×2; neighbours 5 O at 2.09–2.26 Å
Mn ×1; neighbours 6 O at 2.06–2.42 Å
Cr ×1; neighbours 6 O at 2.02–2.42 Å
P ×1; neighbours 4 O at 1.53–1.54 Å
P ×1; neighbours 4 O at 1.52–1.55 Å
C ×1; neighbours 3 O at 1.27–1.30 Å
C ×1; neighbours 3 O at 1.27–1.31 Å
O ×1; neighbours 1 C at 1.27 Å, 1 Li at 1.85 Å, 1 Mn at 2.42 Å
O ×1; neighbours 1 C at 1.28 Å, 3 Li at 1.91–2.14 Å
O ×1; neighbours 1 C at 1.30 Å, 2 Li at 2.15 Å, 1 Mn at 2.24 Å
O ×1; neighbours 1 P at 1.52 Å, 1 Mn at 2.17 Å, 2 Li at 2.25 Å
O ×1; neighbours 1 P at 1.53 Å, 2 Li at 2.12 Å, 1 Cr at 2.32 Å
O ×1; neighbours 1 P at 1.55 Å, 2 Li at 2.12 Å, 1 Mn at 2.17 Å
O ×1; neighbours 1 P at 1.53 Å, 1 Cr at 2.05 Å, 2 Li at 2.26 Å
O ×1; neighbours 1 C at 1.31 Å, 1 Cr at 2.12 Å, 2 Li at 2.16 Å
O ×1; neighbours 1 C at 1.29 Å, 3 Li at 1.94–2.09 Å
O ×1; neighbours 1 C at 1.27 Å, 1 Li at 1.81 Å, 1 Cr at 2.42 Å
O ×2; neighbours 1 P at 1.54 Å, 2 Li at 2.04–2.08 Å, 1 Mn at 2.06 Å
O ×2; neighbours 1 P at 1.54 Å, 1 Cr at 2.02 Å, 2 Li at 2.13 Å
Volume 266.2 Å³ per formula unit, formation energy -2.300 eV/atom